# Bond lengths by coordination number (computed, from a machine-learned potential)

bond,neighbours,"average length, median (Å)","average length, middle 80% (Å)",crystals,example
Hf–F,6,2.00,1.99–2.01,27,HfNF5
Hf–F,7,2.05,2.04–2.07,21,CeHf2F11
Hf–F,8,2.11,2.09–2.14,9,HfF4